## Relaxed crystal structures (computed, machine-learned potential, ±1.2 kcal/mol per atom)

### Tb2Ni12P7
Space group P-6 (No. 174), 21 atoms in the conventional cell
Cell: a = 9.038 Å, c = 3.655 Å
Tb ×1 at 0.3333 0.6667 0.0000
Tb ×1 at 0.0000 0.0000 0.5000
Ni ×3 at 0.7260 0.9594 0.0000
Ni ×3 at 0.9407 0.4552 0.0000
Ni ×3 at 0.0974 0.3821 0.5000
Ni ×3 at 0.7609 0.2130 0.5000
P ×3 at 0.9603 0.2198 0.0000
P ×3 at 0.0717 0.6272 0.5000
P ×1 at 0.6667 0.3333 0.0000
Volume 258.6 Å³ per formula unit, formation energy -398 kcal/mol

### Sb2S3O12
Space group P2_1/c (No. 14), 68 atoms in the conventional cell
Cell: a = 8.181 Å, b = 9.286 Å, c = 14.848 Å, β = 123.38 °
Sb ×4 at 0.6296 0.5590 0.8958
Sb ×4 at 0.1275 0.5114 0.3779
S ×4 at 0.9444 0.2748 0.0129
S ×4 at 0.5834 0.3877 0.6853
S ×4 at 0.2273 0.1641 0.3425
O ×4 at 0.0576 0.8487 0.0456
O ×4 at 0.5629 0.8331 0.6070
O ×4 at 0.8487 0.6800 0.9039
O ×4 at 0.2054 0.5989 0.2814
O ×4 at 0.8415 0.3984 0.9403
O ×4 at 0.5639 0.2511 0.7256
O ×4 at 0.4583 0.4032 0.5698
O ×4 at 0.1479 0.0574 0.2477
O ×4 at 0.1363 0.3048 0.2969
O ×4 at 0.8546 0.2427 0.0741
O ×4 at 0.1704 0.1098 0.4137
O ×4 at 0.5496 0.5086 0.7392
Volume 235.5 Å³ per formula unit, formation energy -569 kcal/mol

### Li2V3WO8
Space group P4_332 (No. 212), 56 atoms in the conventional cell
Cell: a = 8.352 Å
Li ×8 at 0.4952 0.4952 0.4952
V ×12 at 0.6243 0.6257 0.1250
W ×4 at 0.6250 0.3750 0.8750
O ×24 at 0.6170 0.6105 0.8805
O ×8 at 0.6112 0.1112 0.3888
Volume 145.7 Å³ per formula unit, formation energy -776 kcal/mol

### RhH2N2Cl5O
Space group P2_1/c (No. 14), 44 atoms in the conventional cell
Cell: a = 7.422 Å, b = 14.206 Å, c = 10.680 Å, β = 130.82 °
H ×4 at 0.8069 0.4610 0.8496
H ×4 at 0.3551 0.5402 0.3415
Rh ×4 at 0.5569 0.6091 0.7425
N ×4 at 0.7071 0.8220 0.8510
N ×4 at 0.6466 0.0931 0.5572
Cl ×4 at 0.2651 0.5533 0.7672
Cl ×4 at 0.4501 0.7655 0.7340
Cl ×4 at 0.7978 0.6581 0.6967
Cl ×4 at 0.8628 0.6149 0.0275
Cl ×4 at 0.7596 0.4033 0.5396
O ×4 at 0.6431 0.4743 0.7481
Volume 213.1 Å³ per formula unit, formation energy 39 kcal/mol

### Co2NiGa
Space group P4/mmm (No. 123), 4 atoms in the conventional cell
Cell: a = 3.489 Å, c = 3.762 Å
Ga ×1 at 0.5000 0.5000 0.0000
Co ×2 at 0.5000 0.0000 0.5000
Ni ×1 at 0.0000 0.0000 0.0000
Volume 45.8 Å³ per formula unit, formation energy -16 kcal/mol

### ZnO
Space group P1 (No. 1), 80 atoms in the conventional cell
Cell: a = 9.271 Å, b = 10.327 Å, c = 10.342 Å, α = 89.90 °, β = 87.24 °, γ = 84.39 °
Zn: neighbours 4 O at 1.88–2.28 Å
O: neighbours 3 to 5 Zn at 1.88–2.28 Å
Volume 24.6 Å³ per formula unit, formation energy -73 kcal/mol